Polymorphs of MgSbNO2F6 (computed, ±7 meV/atom)

A) Cmm2, 171.4 Å³ per formula unit, energy above the lowest 31 meV/atom; a = 6.738 Å, b = 7.777 Å, c = 6.542 Å
   Mg: 6 F at 1.90–2.23 Å
   Sb: 4 F at 2.03–2.10 Å
   N: 2 O at 1.12 Å
   O: 1 N at 1.12 Å
   F: 1 Mg at 1.90–2.23 Å, 0 to 1 Sb at 2.03–2.10 Å

B) Pm, 145.2 Å³ per formula unit, energy above the lowest 0 meV/atom; a = 4.101 Å, b = 5.807 Å, c = 6.278 Å, β = 103.8 °
   Mg: 6 F at 1.96–2.14 Å
   Sb: 3 F at 1.91–2.05 Å
   N: 2 O at 1.11 Å
   O: 1 N at 1.11 Å
   F: 0 to 2 Mg at 1.96–2.14 Å, 0 to 1 Sb at 1.91–2.05 Å

* * *

Bond lengths by coordination number

| bond | neighbours | average length, median (Å) | average length, middle 80% (Å) | crystals | example |
| --- | --- | --- | --- | --- | --- |
| Sb–N | 3 | 2.07 | 2.04–2.19 | 16 | C3Sb2N6 |
| Sb–N | 4 | 1.99 | 1.98–2.19 | 16 | CsSbN2 |
| Sb–N | 6 | 2.12 | 2.09–2.14 | 4 | NaSbN2 |

* * *

Crystal structures (±1.2 kcal/mol per atom)

SbN
Space group P3m1 (No. 156), 2 atoms in the conventional cell
Cell: a = 3.241 Å, c = 3.972 Å
Sb ×1 at 0.0000 0.0000 0.8790; neighbours 3 N at 2.13 Å
N ×1 at 0.3333 0.6667 0.6210; neighbours 3 Sb at 2.13 Å
Volume 36.1 Å³ per formula unit, formation energy 33 kcal/mol

---

Mg3AlO4
Space group R3m (No. 160), 24 atoms in the conventional cell
Cell: a = 6.121 Å, c = 7.352 Å
Mg ×9 at 0.9952 0.4976 0.0058; neighbours 6 O at 2.14–2.19 Å
Al ×3 at 0.3333 0.6667 0.6923; neighbours 3 O at 1.84 Å
O ×9 at 0.6329 0.8165 0.8179; neighbours 1 Al at 1.84 Å, 4 Mg at 2.14–2.19 Å
O ×3 at 0.3333 0.6667 0.1694; neighbours 6 Mg at 2.14–2.16 Å
Volume 79.5 Å³ per formula unit, formation energy -497 kcal/mol

---

As2Te3SO2F12
Space group P-1 (No. 2), 80 atoms in the conventional cell
Cell: a = 9.861 Å, b = 10.189 Å, c = 15.777 Å, α = 74.40 °, β = 77.27 °, γ = 63.54 °
Te ×2 at 0.1225 0.3684 0.1449; neighbours 3 Te at 2.69–3.10 Å
Te ×2 at 0.9232 0.8325 0.6751; neighbours 3 Te at 2.69–3.10 Å
Te ×2 at 0.4267 0.2123 0.1396; neighbours 3 Te at 2.69–3.14 Å
Te ×2 at 0.7641 0.7410 0.6030; neighbours 3 Te at 2.70–3.16 Å
Te ×2 at 0.6197 0.9868 0.6761; neighbours 3 Te at 2.69–3.14 Å
Te ×2 at 0.2888 0.4581 0.2121; neighbours 3 Te at 2.69–3.16 Å
As ×2 at 0.7087 0.0947 0.3815; neighbours 6 F at 1.71–1.74 Å
As ×2 at 0.2768 0.9231 0.1019; neighbours 6 F at 1.71–1.74 Å
As ×2 at 0.7470 0.4039 0.0983; neighbours 6 F at 1.71–1.74 Å
As ×2 at 0.7659 0.3603 0.5836; neighbours 6 F at 1.70–1.74 Å
S ×2 at 0.1288 0.1164 0.8432; neighbours 2 O at 1.44 Å
S ×2 at 0.3023 0.4398 0.6695; neighbours 2 O at 1.43 Å
O ×2 at 0.0536 0.2761 0.8326; neighbours 1 S at 1.44 Å
O ×2 at 0.2928 0.0530 0.8310; neighbours 1 S at 1.44 Å
O ×2 at 0.1383 0.5135 0.6839; neighbours 1 S at 1.44 Å
O ×2 at 0.3657 0.2801 0.6831; neighbours 1 S at 1.43 Å
F ×2 at 0.8667 0.9533 0.8355; neighbours 1 As at 1.74 Å
F ×2 at 0.5841 0.4763 0.1694; neighbours 1 As at 1.73 Å
F ×2 at 0.1359 0.9710 0.6948; neighbours 1 As at 1.72 Å
F ×2 at 0.2171 0.4412 0.9114; neighbours 1 As at 1.73 Å
F ×2 at 0.6452 0.4888 0.0089; neighbours 1 As at 1.71 Å
F ×2 at 0.7715 0.2194 0.8357; neighbours 1 As at 1.72 Å
F ×2 at 0.0864 0.6674 0.9705; neighbours 1 As at 1.73 Å
F ×2 at 0.5993 0.1128 0.8233; neighbours 1 As at 1.74 Å
F ×2 at 0.6775 0.9361 0.3936; neighbours 1 As at 1.73 Å
F ×2 at 0.7375 0.2533 0.3683; neighbours 1 As at 1.71 Å
F ×2 at 0.8507 0.3183 0.1887; neighbours 1 As at 1.74 Å
F ×2 at 0.8481 0.0350 0.9712; neighbours 1 As at 1.71 Å
F ×2 at 0.7148 0.2472 0.1099; neighbours 1 As at 1.72 Å
F ×2 at 0.3749 0.5570 0.3356; neighbours 1 As at 1.74 Å
F ×2 at 0.1906 0.8128 0.3489; neighbours 1 As at 1.72 Å
F ×2 at 0.1767 0.9906 0.5345; neighbours 1 As at 1.72 Å
F ×2 at 0.5911 0.1818 0.2974; neighbours 1 As at 1.74 Å
F ×2 at 0.1068 0.6118 0.3698; neighbours 1 As at 1.74 Å
F ×2 at 0.9090 0.2846 0.5034; neighbours 1 As at 1.72 Å
F ×2 at 0.3245 0.0693 0.0418; neighbours 1 As at 1.73 Å
F ×2 at 0.5777 0.1976 0.9584; neighbours 1 As at 1.71 Å
F ×2 at 0.6355 0.3391 0.5396; neighbours 1 As at 1.70 Å
F ×2 at 0.4503 0.8414 0.5431; neighbours 1 As at 1.73 Å
F ×2 at 0.7248 0.5364 0.5166; neighbours 1 As at 1.74 Å
Volume 339.4 Å³ per formula unit, formation energy -843 kcal/mol

---

PmPaO4
Space group I4_1/amd (No. 141), 24 atoms in the conventional cell, origin choice 2
Cell: a = 5.428 Å, c = 10.752 Å
Pm ×4 at 0.0000 0.2500 0.8750; neighbours 8 O at 2.40 Å
Pa ×4 at 0.0000 0.2500 0.3750; neighbours 8 O at 2.29 Å
O ×16 at 0.7663 0.0000 0.5000; neighbours 2 Pa at 2.29 Å, 2 Pm at 2.40 Å
Volume 79.2 Å³ per formula unit, formation energy -561 kcal/mol

---

Ta3NO6
Space group P1 (No. 1), 30 atoms in the conventional cell
Cell: a = 3.858 Å, b = 10.500 Å, c = 11.346 Å, α = 65.74 °, β = 80.21 °, γ = 79.41 °
Ta ×1 at 0.9635 0.0005 0.0001; neighbours 6 O at 1.82–2.03 Å
Ta ×1 at 0.1885 0.6336 0.9969; neighbours 6 O at 1.83–2.22 Å
Ta ×1 at 0.8199 0.3681 0.9994; neighbours 6 O at 1.83–2.22 Å
Ta ×1 at 0.0826 0.4720 0.3662; neighbours 4 O at 1.86–2.26 Å, 2 N at 1.93–2.18 Å
Ta ×1 at 0.9209 0.5340 0.6271; neighbours 4 O at 1.90–1.96 Å, 2 N at 2.11–2.15 Å
Ta ×1 at 0.8971 0.8355 0.3730; neighbours 4 O at 1.84–2.06 Å, 2 N at 1.98–2.28 Å
Ta ×1 at 0.1102 0.1564 0.6268; neighbours 5 O at 1.84–2.03 Å, 1 N at 2.22 Å
Ta ×1 at 0.2934 0.7867 0.6294; neighbours 4 O at 1.84–2.27 Å, 2 N at 2.03 Å
Ta ×1 at 0.7108 0.2124 0.3692; neighbours 4 O at 1.83–2.28 Å, 2 N at 2.05 Å
N ×1 at 0.1729 0.2463 0.4111; neighbours 4 Ta at 2.05–2.22 Å
N ×1 at 0.8291 0.7501 0.5946; neighbours 4 Ta at 2.03–2.28 Å
N ×1 at 0.9778 0.6299 0.4180; neighbours 3 Ta at 1.93–2.15 Å
O ×1 at 0.3731 0.8383 0.4181; neighbours 3 Ta at 2.00–2.21 Å
O ×1 at 0.6268 0.1628 0.5865; neighbours 3 Ta at 1.97–2.28 Å
O ×1 at 0.5997 0.4283 0.3756; neighbours 3 Ta at 1.97–2.26 Å
O ×1 at 0.4041 0.5675 0.6275; neighbours 3 Ta at 1.96–2.27 Å
O ×1 at 0.7938 0.0288 0.3865; neighbours 2 Ta at 1.83–2.06 Å
O ×1 at 0.2063 0.9683 0.6217; neighbours 2 Ta at 1.84–1.96 Å
O ×1 at 0.2514 0.6938 0.8079; neighbours 2 Ta at 1.84–1.96 Å
O ×1 at 0.7551 0.3043 0.1903; neighbours 2 Ta at 1.85–1.97 Å
O ×1 at 0.7126 0.5846 0.9964; neighbours 3 Ta at 1.99–2.22 Å
O ×1 at 0.2939 0.4169 0.0015; neighbours 3 Ta at 1.99–2.22 Å
O ×1 at 0.9024 0.1863 0.0115; neighbours 2 Ta at 1.83–1.98 Å
O ×1 at 0.1013 0.8150 0.9852; neighbours 2 Ta at 1.83–1.99 Å
O ×1 at 0.0256 0.3663 0.5857; neighbours 3 Ta at 1.96–2.26 Å
O ×1 at 0.8740 0.4456 0.8112; neighbours 2 Ta at 1.90–1.94 Å
O ×1 at 0.1323 0.5542 0.1857; neighbours 2 Ta at 1.86–1.94 Å
O ×1 at 0.4917 0.9995 0.9987; neighbours 2 Ta at 1.82–2.03 Å
O ×1 at 0.0457 0.0998 0.8045; neighbours 2 Ta at 1.84–2.02 Å
O ×1 at 0.9482 0.9048 0.1938; neighbours 2 Ta at 1.84–2.00 Å
Volume 136.5 Å³ per formula unit, formation energy -632 kcal/mol

---

CaMg
Space group P-3m1 (No. 164), 4 atoms in the conventional cell
Cell: a = 3.722 Å, c = 11.103 Å
Ca ×2 at 0.6667 0.3333 0.6468; neighbours 3 Mg at 3.48 Å, 9 Ca at 3.72–3.91 Å
Mg ×2 at 0.3333 0.6667 0.8934; neighbours 3 Mg at 3.20 Å, 3 Ca at 3.48 Å
Volume 66.6 Å³ per formula unit, formation energy 4 kcal/mol

* * *

Polymorphs of SbN3S4 (±7 meV/atom)

1) P1, 168.3 Å³ per formula unit, energy above the lowest 68 meV/atom
   Sb: 1 N at 2.07 Å, 2 S at 2.46–2.53 Å
   S: 1 N at 1.73 Å, 1 Sb at 2.46 Å
   S: 2 N at 1.51–1.59 Å
   S: 1 N at 1.60 Å
   S: 1 N at 1.64 Å, 1 Sb at 2.53 Å
   N: 2 S at 1.59–1.73 Å
   N: 1 S at 1.51 Å, 1 Sb at 2.07 Å
   N: 2 S at 1.60–1.64 Å
2) P1, 159.1 Å³ per formula unit, energy above the lowest 0 meV/atom
   Sb: 1 N at 2.06 Å, 2 S at 2.49 Å
   S: 2 N at 1.56 Å
   S: 1 S at 2.07 Å, 1 Sb at 2.49 Å
   S: 1 N at 1.69 Å, 1 Sb at 2.50 Å
   S: 2 N at 1.57–1.71 Å, 1 S at 2.07 Å
   N: 2 S at 1.56–1.69 Å
   N: 1 S at 1.57 Å, 1 Sb at 2.06 Å
   N: 2 S at 1.57–1.71 Å
3) P1, 151.8 Å³ per formula unit, energy above the lowest 19 meV/atom
   Sb: 2 N at 2.07–2.18 Å, 2 S at 2.51–2.85 Å
   S: 2 N at 1.49–1.62 Å
   S: 1 S at 2.07 Å, 1 Sb at 2.51 Å
   S: 1 N at 1.73 Å, 1 Sb at 2.85 Å
   S: 2 N at 1.54–1.85 Å, 1 S at 2.07 Å
   N: 3 S at 1.62–1.85 Å
   N: 1 S at 1.54 Å, 1 Sb at 2.07 Å
   N: 1 S at 1.49 Å, 1 Sb at 2.18 Å

* * *

Bond lengths by coordination number

bond	neighbours	average length, median (Å)	average length, middle 80% (Å)	crystals	example
Sb(III)–N	3	2.06	2.03–2.08	8	SbN

* * *

Polymorphs of NaSbP2S6

a) P2_1, 223.9 Å³ per formula unit, energy above the lowest 6 meV/atom; a = 6.436 Å, b = 7.479 Å, c = 9.309 Å, β = 92.2 °
   Na: 8 S at 2.91–3.40 Å
   Sb: 3 S at 2.53–2.60 Å
   P: 3 S at 1.96–2.07 Å, 1 P at 2.21 Å
   S: 1 P at 1.96–2.07 Å, 0 to 1 Sb at 2.53–2.60 Å, 0 to 2 Na at 2.91–3.40 Å
b) P2_1/c, 220.4 Å³ per formula unit, energy above the lowest 0 meV/atom; a = 11.201 Å, b = 7.197 Å, c = 11.564 Å, β = 109.0 °
   Na: 8 S at 2.96–3.51 Å
   Sb: 5 S at 2.58–2.90 Å
   P: 3 S at 1.98–2.06 Å, 1 P at 2.21 Å
   S: 1 P at 1.98–2.06 Å, 0 to 1 Sb at 2.58–2.90 Å, 0 to 3 Na at 2.96–3.51 Å

* * *

Polymorphs of Na5MgSbO5 (±1.9 kcal/mol)

A) P1, 184.5 Å³ per formula unit, energy above the lowest 70.7 kcal/mol; a = 5.723 Å, b = 5.984 Å, c = 6.253 Å, α = 88.3 °, β = 76.7 °, γ = 62.7 °
   Na: 3 to 4 O at 2.26–2.74 Å
   Mg: 2 O at 1.96–2.04 Å
   Sb: 5 O at 1.93–2.10 Å
   O: 1 Sb at 1.93–2.10 Å, 3 to 4 Na at 2.26–2.74 Å, 0 to 1 Mg at 1.96–2.04 Å

B) P1, 180.9 Å³ per formula unit, energy above the lowest 0.0 kcal/mol; a = 5.593 Å, b = 5.676 Å, c = 5.881 Å, α = 98.7 °, β = 98.0 °, γ = 96.8 °
   Na: 4 to 5 O at 2.17–2.80 Å
   Mg: 4 O at 1.89–2.06 Å
   Sb: 4 O at 1.96–2.27 Å
   O: 0 to 1 Sb at 1.96–2.27 Å, 4 to 5 Na at 2.17–2.80 Å, 0 to 1 Mg at 1.89–2.06 Å

C) P1, 188.6 Å³ per formula unit, energy above the lowest 24.6 kcal/mol; a = 5.288 Å, b = 5.738 Å, c = 6.600 Å, α = 79.6 °, β = 87.0 °, γ = 73.2 °
   Na: 3 to 5 O at 2.20–3.03 Å
   Mg: 4 O at 1.93–2.08 Å
   Sb: 3 O at 1.95–1.99 Å
   O: 0 to 1 Sb at 1.95–1.99 Å, 0 to 1 Mg at 1.93–2.08 Å, 3 to 5 Na at 2.20–3.03 Å

* * *

Polymorphs of NaSbO2 (±7 meV/atom)

a) P2_1/c, 66.2 Å³ per formula unit, relative energy 1 meV/atom
   Na: 5 O at 2.28–2.46 Å
   Na: 5 O at 2.29–2.46 Å
   Sb: 3 O at 1.90–2.00 Å
   Sb: 3 O at 1.90–2.00 Å
   O: 2 Sb at 1.99–2.00 Å, 1 Na at 2.39 Å
   O: 2 Sb at 1.99–2.00 Å, 1 Na at 2.39 Å
   O: 1 Sb at 1.90 Å, 4 Na at 2.29–2.46 Å
   O: 1 Sb at 1.90 Å, 4 Na at 2.28–2.46 Å
b) Pbca, 66.3 Å³ per formula unit, relative energy 1 meV/atom
   Na: 5 O at 2.28–2.46 Å
   Sb: 3 O at 1.90–2.01 Å
   O: 2 Sb at 1.99–2.01 Å, 1 Na at 2.38 Å
   O: 1 Sb at 1.90 Å, 4 Na at 2.28–2.46 Å
c) C2/c, 60.1 Å³ per formula unit, relative energy 0 meV/atom
   Na: 6 O at 2.29–2.82 Å
   Sb: 4 O at 1.96–2.19 Å
   O: 2 Sb at 1.96–2.19 Å, 3 Na at 2.29–2.82 Å